Relaxed crystal structure (computed, from a machine-learned potential, ±0.03 eV per atom)

### Na2NiCPO7
Space group P1 (No. 1), 24 atoms in the conventional cell
Cell: a = 4.993 Å, b = 6.414 Å, c = 8.744 Å, α = 88.81 °, β = 88.74 °, γ = 89.73 °
Na ×1 at 0.7565 0.0181 0.7439; neighbours 7 O at 2.29–2.73 Å
Na ×1 at 0.7585 0.4784 0.7347; neighbours 7 O at 2.30–2.78 Å
Na ×1 at 0.2432 0.9823 0.2593; neighbours 7 O at 2.26–2.72 Å
Na ×1 at 0.7904 0.7076 0.0899; neighbours 7 O at 2.27–2.98 Å
Ni ×1 at 0.2275 0.7531 0.6507; neighbours 6 O at 1.84–2.15 Å
Ni ×1 at 0.7813 0.2578 0.3409; neighbours 6 O at 1.88–2.06 Å
P ×1 at 0.2883 0.2495 0.5720; neighbours 4 O at 1.51–1.56 Å
P ×1 at 0.7081 0.7549 0.4224; neighbours 4 O at 1.51–1.57 Å
C ×1 at 0.2909 0.7491 0.9233; neighbours 3 O at 1.24–1.32 Å
C ×1 at 0.7051 0.2535 0.0771; neighbours 3 O at 1.23–1.31 Å
O ×1 at 0.6797 0.2487 0.9372; neighbours 1 C at 1.23 Å, 2 Na at 2.29 Å
O ×1 at 0.0662 0.7447 0.8472; neighbours 1 C at 1.32 Å, 1 Ni at 1.88 Å, 3 Na at 2.50–2.53 Å
O ×1 at 0.5012 0.7428 0.8367; neighbours 1 C at 1.28 Å, 1 Ni at 2.15 Å, 3 Na at 2.30–2.68 Å
O ×1 at 0.2257 0.0592 0.6793; neighbours 1 P at 1.55 Å, 1 Ni at 1.98 Å, 2 Na at 2.41–2.73 Å
O ×1 at 0.2200 0.4433 0.6668; neighbours 1 P at 1.54 Å, 1 Ni at 1.99 Å, 2 Na at 2.38–2.78 Å
O ×1 at 0.8536 0.7605 0.5738; neighbours 1 P at 1.53 Å, 1 Ni at 2.00 Å, 2 Na at 2.29–2.31 Å
O ×1 at 0.5952 0.2472 0.5370; neighbours 1 P at 1.56 Å, 1 Ni at 1.93 Å, 2 Na at 2.45 Å
O ×1 at 0.4011 0.7686 0.4624; neighbours 1 P at 1.57 Å, 1 Ni at 1.84 Å, 1 Na at 2.37 Å
O ×1 at 0.1353 0.2392 0.4251; neighbours 1 P at 1.51 Å, 1 Ni at 1.93 Å, 1 Na at 2.27 Å
O ×1 at 0.7719 0.5648 0.3291; neighbours 1 P at 1.51 Å, 1 Ni at 1.97 Å, 1 Na at 2.27 Å
O ×1 at 0.7750 0.9395 0.3139; neighbours 1 P at 1.54 Å, 1 Ni at 2.06 Å, 3 Na at 2.39–2.72 Å
O ×1 at 0.5153 0.2574 0.1795; neighbours 1 C at 1.29 Å, 1 Ni at 1.96 Å, 1 Na at 2.32 Å
O ×1 at 0.9378 0.2615 0.1433; neighbours 1 C at 1.31 Å, 1 Ni at 1.88 Å, 2 Na at 2.56–2.98 Å
O ×1 at 0.2882 0.7585 0.0647; neighbours 1 C at 1.24 Å, 3 Na at 2.26–2.54 Å
Volume 140.0 Å³ per formula unit, formation energy −23.14 eV per formula unit

* * *

Relaxed crystal structures (±0.03 eV/atom)

### Na4Ni2C4SO16
Space group P1 (No. 1), 54 atoms in the conventional cell
Cell: a = 9.421 Å, b = 9.429 Å, c = 9.446 Å, α = 90.08 °, β = 119.05 °, γ = 118.31 °
Na ×1 at 0.3902 0.9413 0.7791
Na ×1 at 0.1857 0.0842 0.4611
Na ×1 at 0.3342 0.5658 0.8973
Na ×1 at 0.8180 0.9125 0.6682
Na ×1 at 0.6732 0.4110 0.0830
Na ×1 at 0.2302 0.9112 0.0828
Na ×1 at 0.7271 0.0932 0.3097
Na ×1 at 0.2014 0.2996 0.0852
Ni ×1 at 0.0008 0.5011 0.9995
Ni ×1 at 0.5020 0.5045 0.4996
Ni ×1 at 0.9946 0.5003 0.4994
Ni ×1 at 0.4959 0.0017 0.4953
C ×1 at 0.9157 0.6409 0.6986
C ×1 at 0.5874 0.3018 0.7209
C ×1 at 0.9131 0.2800 0.7033
C ×1 at 0.5590 0.2899 0.3452
C ×1 at 0.0854 0.7191 0.3007
C ×1 at 0.4250 0.7051 0.6425
C ×1 at 0.0794 0.3626 0.3028
C ×1 at 0.4257 0.7088 0.2769
S ×1 at 0.2568 0.1401 0.8713
S ×1 at 0.7428 0.8651 0.1034
O ×1 at 0.3422 0.3237 0.9202
O ×1 at 0.1138 0.0580 0.9178
O ×1 at 0.4121 0.1083 0.9703
O ×1 at 0.1605 0.0669 0.6892
O ×1 at 0.7166 0.4159 0.8604
O ×1 at 0.7676 0.6409 0.6798
O ×1 at 0.0448 0.6631 0.8474
O ×1 at 0.4725 0.3248 0.5863
O ×1 at 0.5447 0.1502 0.6951
O ×1 at 0.9248 0.6314 0.5691
O ×1 at 0.9484 0.2976 0.8523
O ×1 at 0.5392 0.4180 0.3479
O ×1 at 0.2900 0.6780 0.6629
O ×1 at 0.2137 0.8591 0.4190
O ×1 at 0.0225 0.4132 0.6800
O ×1 at 0.4364 0.1461 0.3385
O ×1 at 0.9666 0.5893 0.3201
O ×1 at 0.5385 0.8476 0.6427
O ×1 at 0.7846 0.1399 0.5842
O ×1 at 0.6988 0.3135 0.3358
O ×1 at 0.4433 0.5772 0.6361
O ×1 at 0.0607 0.6995 0.1558
O ×1 at 0.0531 0.3577 0.4247
O ×1 at 0.4578 0.8578 0.2924
O ×1 at 0.9598 0.3512 0.1555
O ×1 at 0.5412 0.6895 0.4125
O ×1 at 0.2292 0.3619 0.3283
O ×1 at 0.2953 0.5895 0.1376
O ×1 at 0.8731 0.9663 0.2802
O ×1 at 0.5773 0.8813 0.0204
O ×1 at 0.8464 0.9068 0.0148
O ×1 at 0.6810 0.6858 0.0804
Volume 307.9 Å³ per formula unit, formation energy -1.589 eV/atom

---

### Na2NiCSO7
Space group P2_1/m (No. 11), 24 atoms in the conventional cell
Cell: a = 5.140 Å, b = 6.555 Å, c = 8.826 Å, β = 91.23 °
Na ×4 at 0.7742 0.9997 0.2152
Ni ×2 at 0.2228 0.7500 0.3541
C ×2 at 0.2891 0.7500 0.0834
S ×2 at 0.2798 0.2500 0.4223
O ×2 at 0.6713 0.2500 0.0556
O ×2 at 0.0592 0.7500 0.1412
O ×2 at 0.4772 0.7500 0.1851
O ×2 at 0.8393 0.7500 0.4270
O ×2 at 0.5681 0.2500 0.4422
O ×4 at 0.1965 0.0687 0.3368
Volume 148.6 Å³ per formula unit, formation energy -1.783 eV/atom

---

### Na6Ni2SiC4O16
Space group Fddd (No. 70), 232 atoms in the conventional cell, origin choice 2
Cell: a = 13.732 Å, b = 13.775 Å, c = 13.887 Å
Na ×16 at 0.1250 0.1250 0.9009
Na ×16 at 0.1250 0.3436 0.1250
Na ×16 at 0.9064 0.1250 0.1250
Si ×8 at 0.8750 0.3750 0.3750
Ni ×16 at 0.7500 0.0000 0.2500
C ×32 at 0.0329 0.5328 0.2158
O ×32 at 0.3133 0.3136 0.9526
O ×32 at 0.1025 0.5171 0.2760
O ×32 at 0.0200 0.4749 0.1446
O ×32 at 0.9737 0.6035 0.2304
Volume 328.3 Å³ per formula unit, formation energy -1.775 eV/atom

---

### Na3NiSiCO7
Space group P2_1/m (No. 11), 26 atoms in the conventional cell
Cell: a = 5.088 Å, b = 6.264 Å, c = 9.001 Å, β = 90.79 °
Na ×2 at 0.2745 0.7500 0.9058
Na ×4 at 0.7505 0.9921 0.7347
Si ×2 at 0.1941 0.7500 0.5686
Ni ×2 at 0.2805 0.2500 0.6518
C ×2 at 0.2156 0.2500 0.9403
O ×2 at 0.7385 0.7500 0.9199
O ×2 at 0.4170 0.2500 0.8521
O ×2 at 0.9851 0.2500 0.8853
O ×4 at 0.2543 0.9519 0.6807
O ×2 at 0.8747 0.7500 0.5353
O ×2 at 0.6478 0.2500 0.5825
Volume 143.4 Å³ per formula unit, formation energy -2.046 eV/atom